## Relaxed crystal structure (computed, from a machine-learned potential, ±1.2 kcal/mol per atom)

Re3Ge
Space group P2_1/m (No. 11), 8 atoms in the conventional cell
Cell: a = 5.590 Å, b = 4.281 Å, c = 5.605 Å, β = 119.78 °
Re ×2 at 0.1638 0.2500 0.2804; neighbours 4 Ge at 2.50–3.10 Å, 10 Re at 2.70–3.48 Å
Re ×2 at 0.6144 0.2500 0.8381; neighbours 4 Ge at 2.50–3.09 Å, 10 Re at 2.72–3.44 Å
Re ×2 at 0.7235 0.2500 0.3874; neighbours 4 Ge at 2.50–3.12 Å, 10 Re at 2.70–3.44 Å
Ge ×2 at 0.8338 0.7500 0.1646; neighbours 12 Re at 2.50–3.12 Å
Volume 58.2 Å³ per formula unit, formation energy 27 kcal/mol

* * *

## Relaxed crystal structures

### ReGe2
Space group C2/m (No. 12), 12 atoms in the conventional cell
Cell: a = 9.047 Å, b = 3.178 Å, c = 7.498 Å, β = 118.05 °
Re ×4 at 0.6501 0.5000 0.6900
Ge ×4 at 0.1483 0.0000 0.0395
Ge ×4 at 0.9000 0.5000 0.6147
Volume 47.6 Å³ per formula unit, formation energy -1 kcal/mol

---

### Re4Ge7
Space group P-4c2 (No. 116), 44 atoms in the conventional cell
Cell: a = 5.927 Å, c = 18.922 Å
Re ×2 at 0.0000 0.0000 0.2500
Re ×2 at 0.0000 0.0000 0.5000
Re ×4 at 0.5000 0.5000 0.3701
Re ×4 at 0.5000 0.0000 0.4354
Re ×4 at 0.5000 0.0000 0.1937
Ge ×8 at 0.7650 0.3480 0.4625
Ge ×8 at 0.1497 0.2030 0.3877
Ge ×8 at 0.6778 0.1531 0.3179
Ge ×4 at 0.3380 0.3380 0.2500
Volume 166.2 Å³ per formula unit, formation energy 4 kcal/mol

---

### RhGe3
Space group P1 (No. 1), 4 atoms in the conventional cell
Cell: a = 3.039 Å, b = 4.602 Å, c = 5.101 Å, α = 72.34 °, β = 86.22 °, γ = 78.20 °
Ge ×1 at 0.2631 0.2972 0.0739
Ge ×1 at 0.8414 0.9111 0.6888
Ge ×1 at 0.4764 0.4763 0.5409
Rh ×1 at 0.9191 0.8153 0.1964
Volume 66.5 Å³ per formula unit, formation energy -3 kcal/mol

---

### Rh2Ge
Space group Pnma (No. 62), 12 atoms in the conventional cell
Cell: a = 5.433 Å, b = 3.999 Å, c = 7.547 Å
Ge ×4 at 0.7878 0.7500 0.6044
Rh ×4 at 0.4692 0.7500 0.2059
Rh ×4 at 0.3361 0.7500 0.5691
Volume 41.0 Å³ per formula unit, formation energy -35 kcal/mol

---

### Rh5Ge3
Space group Pbam (No. 55), 16 atoms in the conventional cell
Cell: a = 5.412 Å, b = 10.295 Å, c = 3.972 Å
Ge ×4 at 0.8935 0.8483 0.5000
Ge ×2 at 0.5000 0.0000 0.0000
Rh ×4 at 0.3473 0.2184 0.0000
Rh ×4 at 0.8306 0.6066 0.5000
Rh ×2 at 0.0000 0.0000 0.0000
Volume 110.7 Å³ per formula unit, formation energy -95 kcal/mol

---

### Rh2Ge3S3
Space group Pm-3 (No. 200), 32 atoms in the conventional cell
Cell: a = 8.324 Å
Ge ×12 at 0.1743 0.5000 0.6441
Rh ×8 at 0.2374 0.7626 0.7626
S ×12 at 0.6689 0.0000 0.1231
Volume 144.2 Å³ per formula unit, formation energy -32 kcal/mol